# Relaxed crystal structures (computed, from a machine-learned potential, ±5 kJ/mol per atom)

RbCaMg14
Space group Amm2 (No. 38), 32 atoms in the conventional cell
Cell: a = 10.778 Å, b = 6.603 Å, c = 11.660 Å
Rb ×2 at 0.5000 0.0000 0.6617; neighbours 2 Ca at 3.30 Å, 10 Mg at 3.34–3.52 Å
Ca ×2 at 0.5000 0.5000 0.6587; neighbours 2 Rb at 3.30 Å, 10 Mg at 3.31–3.48 Å
Mg ×2 at 0.0000 0.5000 0.6738; neighbours 12 Mg at 3.13–3.44 Å
Mg ×2 at 0.0000 0.0000 0.6718; neighbours 12 Mg at 3.15–3.40 Å
Mg ×4 at 0.5000 0.7496 0.4127; neighbours 6 Mg at 3.29–3.37 Å, 2 Ca at 3.31–3.39 Å, 2 Rb at 3.34–3.36 Å
Mg ×4 at 0.0000 0.7521 0.4161; neighbours 12 Mg at 3.11–3.44 Å
Mg ×8 at 0.2272 0.7453 0.5809; neighbours 9 Mg at 3.11–3.46 Å, 1 Ca at 3.48 Å, 1 Rb at 3.52 Å
Mg ×4 at 0.2493 0.0000 0.3359; neighbours 11 Mg at 3.28–3.39 Å, 1 Ca at 3.40 Å
Mg ×4 at 0.2384 0.5000 0.3404; neighbours 11 Mg at 3.19–3.46 Å, 1 Rb at 3.51 Å
Volume 414.9 Å³ per formula unit, formation energy 215 kJ/mol

---

CaMg14Sb
Space group P-6m2 (No. 187), 16 atoms in the conventional cell
Cell: a = 6.484 Å, c = 10.451 Å
Ca ×1 at 0.0000 0.0000 0.0000; neighbours 12 Mg at 3.24–3.30 Å
Mg ×3 at 0.0092 0.5046 0.0000; neighbours 10 Mg at 3.15–3.33 Å, 2 Ca at 3.24 Å
Mg ×3 at 0.9914 0.4957 0.5000; neighbours 10 Mg at 3.15–3.33 Å, 2 Sb at 3.24 Å
Mg ×6 at 0.1690 0.8310 0.2584; neighbours 10 Mg at 3.15–3.29 Å, 1 Sb at 3.16 Å, 1 Ca at 3.30 Å
Mg ×2 at 0.6667 0.3333 0.2446; neighbours 12 Mg at 3.20–3.25 Å
Sb ×1 at 0.0000 0.0000 0.5000; neighbours 12 Mg at 3.16–3.24 Å
Volume 380.4 Å³ per formula unit, formation energy -44 kJ/mol
Same arrangement of atoms: Mg14MoSn, KCaMg14, KMg14Zr, Mg14CeGa

---

# Relaxed crystal structure

CaMg6Si
Space group Pm (No. 6), 8 atoms in the conventional cell
Cell: a = 5.963 Å, b = 4.898 Å, c = 6.618 Å, β = 106.04 °
Ca ×1 at 0.1131 0.5000 0.3973; neighbours 2 Si at 2.96–3.08 Å, 11 Mg at 3.29–3.54 Å
Mg ×1 at 0.6637 0.5000 0.7776; neighbours 1 Si at 2.93 Å, 8 Mg at 3.00–3.16 Å, 1 Ca at 3.54 Å
Mg ×1 at 0.2052 0.5000 0.9294; neighbours 1 Si at 2.99 Å, 6 Mg at 3.09–3.16 Å, 2 Ca at 3.29–3.41 Å
Mg ×1 at 0.8457 0.0000 0.0636; neighbours 7 Mg at 3.07–3.40 Å, 2 Ca at 3.39 Å
Mg ×1 at 0.3806 0.0000 0.2166; neighbours 2 Si at 2.77 Å, 7 Mg at 3.04–3.36 Å, 2 Ca at 3.32 Å
Mg ×1 at 0.3619 0.0000 0.7190; neighbours 9 Mg at 3.00–3.36 Å, 2 Ca at 3.31 Å
Mg ×1 at 0.8296 0.0000 0.5736; neighbours 7 Mg at 3.04–3.40 Å, 2 Si at 3.06 Å, 2 Ca at 3.36 Å
Si ×1 at 0.6002 0.5000 0.3229; neighbours 6 Mg at 2.77–3.06 Å, 2 Ca at 2.96–3.08 Å
Volume 185.8 Å³ per formula unit, formation energy -3 kJ/mol